# Numbers of Cl neighbours of P, 50 sites with Cl alone (computed, machine-learned potential)

| neighbours | share |
| --- | --- |
| 3 | 2% |
| 4 | 74% |
| 5 | 4% |
| 6 | 20% |

* * *

# Numbers of F neighbours of P, 55 sites with F alone

6: share 82%. 5: share 9%. 3: share 7%. other: share 2%.

* * *

# Numbers of N neighbours of P, 151 sites with N alone

neighbours: 4, 2, other
share: 95%, 3%, 3%

* * *

# Numbers of O neighbours of P, 53675 sites with O alone

| neighbours | share |
| --- | --- |
| 4 | 100% |